## Solid-state reactions, energies at 0 K (computed, machine-learned potential)

3 CaTe + 2 LuBr3 ⟶ 3 CaBr2 + Lu2Te3   -1.49 ± 0.4 eV
4 LiF + ZrTe2 ⟶ 2 Li2Te + ZrF4   1.68 ± 0.3 eV
Gd2O3 + Lu2Te3 ⟶ Gd2Te3 + Lu2O3   -1.12 ± 0.3 eV
2 Na3N + 3 CaI2 ⟶ 6 NaI + Ca3N2   -7.17 ± 0.6 eV
3 K2Se + Ca3N2 ⟶ 2 K3N + 3 CaSe   5.71 ± 0.5 eV
3 Cs2O + 2 AlF3 ⟶ 6 CsF + Al2O3   -10.04 ± 0.3 eV